Crystal structures (computed, ±0.07 eV per atom)

Na6V2B4AsO16
Space group C2/c (No. 15), 116 atoms in the conventional cell
Cell: a = 13.793 Å, b = 13.544 Å, c = 9.787 Å, β = 134.38 °
Na ×8 at 0.2403 0.3180 0.3190; neighbours 8 O at 2.34–3.05 Å
Na ×8 at 0.8309 0.4229 0.8352; neighbours 7 O at 2.41–3.00 Å
Na ×4 at 0.5000 0.3439 0.7500; neighbours 8 O at 2.37–2.99 Å
Na ×4 at 0.0000 0.4073 0.7500; neighbours 6 O at 2.34–2.45 Å
V ×4 at 0.7500 0.2500 0.5000; neighbours 6 O at 1.90–1.93 Å
V ×4 at 0.5000 0.5000 0.0000; neighbours 6 O at 1.82–1.91 Å
B ×8 at 0.9983 0.2124 0.9177; neighbours 3 O at 1.36–1.39 Å
B ×8 at 0.6724 0.5370 0.9104; neighbours 3 O at 1.35–1.39 Å
As ×4 at 0.5000 0.1249 0.7500; neighbours 4 O at 1.69 Å
O ×8 at 0.9453 0.5532 0.8256; neighbours 1 As at 1.69 Å, 4 Na at 2.41–2.56 Å
O ×8 at 0.1280 0.6981 0.9294; neighbours 1 As at 1.69 Å, 4 Na at 2.40–2.55 Å
O ×8 at 0.2572 0.8884 0.4630; neighbours 1 B at 1.35 Å, 1 V at 1.92 Å, 2 Na at 2.45–2.94 Å
O ×8 at 0.4546 0.3674 0.4526; neighbours 1 B at 1.39 Å, 1 V at 1.85 Å, 2 Na at 2.34–2.53 Å
O ×8 at 0.6339 0.2719 0.5378; neighbours 1 B at 1.36 Å, 1 V at 1.90 Å, 2 Na at 2.36–3.00 Å
O ×8 at 0.1340 0.0201 0.0070; neighbours 1 B at 1.39 Å, 1 V at 1.82 Å, 3 Na at 2.47–3.05 Å
O ×8 at 0.4027 0.2263 0.2700; neighbours 1 B at 1.36 Å, 1 V at 1.93 Å, 3 Na at 2.34–2.88 Å
O ×8 at 0.3746 0.4723 0.7329; neighbours 1 B at 1.37 Å, 1 V at 1.91 Å, 2 Na at 2.37–2.51 Å
Volume 326.7 Å³ per formula unit, formation energy −66.84 eV per formula unit

Th4Ir
Space group Fd-3m (No. 227), 40 atoms in the conventional cell, origin choice 2
Cell: a = 11.023 Å
Th ×32 at 0.2640 0.2640 0.7640; neighbours 1 Ir at 2.65 Å, 12 Th at 3.46–4.33 Å
Ir ×8 at 0.3750 0.8750 0.8750; neighbours 4 Th at 2.65 Å
Volume 167.4 Å³ per formula unit, formation energy 1.28 eV per formula unit
Same arrangement of atoms: BeAg4, Lu4Ni, Pu4Rh, Tm4Ni

Dy3TaO7
Space group Pnma (No. 62), 44 atoms in the conventional cell
Cell: a = 7.395 Å, b = 10.527 Å, c = 7.415 Å
Dy ×4 at 0.5122 0.2500 0.7889; neighbours 8 O at 2.33–3.16 Å
Dy ×8 at 0.7502 0.9784 0.9618; neighbours 7 O at 2.23–2.58 Å
Ta ×4 at 0.4983 0.7500 0.7490; neighbours 6 O at 1.92–2.03 Å
O ×8 at 0.5376 0.3752 0.0464; neighbours 1 Ta at 2.03 Å, 3 Dy at 2.29–2.39 Å
O ×8 at 0.5418 0.8884 0.5854; neighbours 1 Ta at 1.92 Å, 3 Dy at 2.27–3.16 Å
O ×4 at 0.7485 0.2500 0.3374; neighbours 2 Ta at 1.93–1.98 Å, 2 Dy at 2.58 Å
O ×8 at 0.7567 0.3828 0.7294; neighbours 4 Dy at 2.23–2.35 Å
Volume 144.3 Å³ per formula unit, formation energy −40.87 eV per formula unit